## Relaxed crystal structures (calculated, from a machine-learned potential, ±1.2 kcal/mol per atom)

Ba2FeMoO6
Space group Fm-3m (No. 225), 40 atoms in the conventional cell
Cell: a = 8.036 Å
Ba ×8 at 0.2500 0.7500 0.7500
Fe ×4 at 0.0000 0.0000 0.5000
Mo ×4 at 0.0000 0.5000 0.5000
O ×24 at 0.0000 0.7412 0.5000
Volume 129.7 Å³ per formula unit, formation energy −598 kcal/mol
Same arrangement of atoms: Sr2DyNbO6, Ba2TmReO6, Cs2RbYF6, Sr2SmFeO6

Ba2FeN2
Space group I4/mmm (No. 139), 10 atoms in the conventional cell
Cell: a = 4.076 Å, c = 13.013 Å
Ba ×4 at 0.0000 0.0000 0.6464
Fe ×2 at 0.5000 0.5000 0.5000
N ×4 at 0.5000 0.5000 0.6355
Volume 108.1 Å³ per formula unit, formation energy −51 kcal/mol
Same arrangement of atoms: Sr2CoN2, Sr2CuN2, Ba2PdN2, Sr2RuN2

Ba3Fe2N4
Space group Pnna (No. 52), 36 atoms in the conventional cell
Cell: a = 6.226 Å, b = 10.093 Å, c = 10.013 Å
Ba ×8 at 0.1146 0.6566 0.9167
Ba ×4 at 0.2500 0.0000 0.9033
Fe ×4 at 0.2500 0.0000 0.2323
Fe ×4 at 0.1637 0.7500 0.2500
N ×8 at 0.3546 0.8541 0.1266
N ×8 at 0.0195 0.9056 0.3306
Volume 157.3 Å³ per formula unit, formation energy −100 kcal/mol

BaFe2N2
Space group P-3m1 (No. 164), 5 atoms in the conventional cell
Cell: a = 3.455 Å, c = 6.628 Å
Ba ×1 at 0.0000 0.0000 0.5000
Fe ×2 at 0.6667 0.3333 0.1130
N ×2 at 0.6667 0.3333 0.8115
Volume 68.5 Å³ per formula unit, formation energy −15 kcal/mol